Crystal structures (calculated, machine-learned potential, ±3 kJ/mol per atom)

### Na5LiMn2C2P2O14
Space group P-1 (No. 2), 52 atoms in the conventional cell
Cell: a = 6.667 Å, b = 8.830 Å, c = 10.184 Å, α = 89.85 °, β = 89.84 °, γ = 87.77 °
Na ×2 at 0.2349 0.0802 0.1239; neighbours 6 O at 2.26–2.68 Å
Na ×2 at 0.2382 0.0846 0.6226; neighbours 6 O at 2.32–2.68 Å
Na ×2 at 0.0045 0.2561 0.3785; neighbours 7 O at 2.28–2.96 Å
Na ×2 at 0.5029 0.2554 0.3810; neighbours 7 O at 2.25–2.95 Å
Na ×2 at 0.5076 0.2550 0.8732; neighbours 7 O at 2.35–2.66 Å
Li ×2 at 0.0429 0.2886 0.8949; neighbours 4 O at 2.02–2.12 Å
Mn ×2 at 0.7553 0.3543 0.1089; neighbours 6 O at 2.11–2.33 Å
Mn ×2 at 0.7581 0.3612 0.6143; neighbours 6 O at 2.10–2.33 Å
P ×2 at 0.2469 0.4161 0.1465; neighbours 4 O at 1.53 Å
P ×2 at 0.2507 0.4126 0.6520; neighbours 4 O at 1.53–1.55 Å
C ×2 at 0.7629 0.0501 0.1300; neighbours 3 O at 1.28 Å
C ×2 at 0.7538 0.0604 0.6302; neighbours 3 O at 1.28 Å
O ×2 at 0.2655 0.0831 0.3600; neighbours 1 C at 1.28 Å, 4 Na at 2.25–2.68 Å
O ×2 at 0.2340 0.0950 0.8610; neighbours 1 C at 1.28 Å, 1 Li at 2.12 Å, 3 Na at 2.35–2.68 Å
O ×2 at 0.7534 0.1167 0.0180; neighbours 1 C at 1.28 Å, 2 Na at 2.26–2.49 Å, 1 Mn at 2.30 Å
O ×2 at 0.7648 0.1233 0.5163; neighbours 1 C at 1.29 Å, 3 Na at 2.32–2.48 Å, 1 Mn at 2.33 Å
O ×2 at 0.7691 0.1334 0.2342; neighbours 1 C at 1.29 Å, 1 Mn at 2.33 Å, 3 Na at 2.41–2.53 Å
O ×2 at 0.7634 0.1428 0.7333; neighbours 1 C at 1.28 Å, 1 Mn at 2.27 Å, 2 Na at 2.40–2.44 Å
O ×2 at 0.0746 0.3197 0.0968; neighbours 1 P at 1.54 Å, 1 Li at 2.09 Å, 1 Mn at 2.14 Å, 2 Na at 2.35–2.96 Å
O ×2 at 0.4415 0.3330 0.1020; neighbours 1 P at 1.53 Å, 1 Mn at 2.11 Å, 3 Na at 2.46–2.95 Å
O ×2 at 0.0739 0.3248 0.5997; neighbours 1 P at 1.53 Å, 1 Mn at 2.12 Å, 2 Na at 2.36–2.39 Å
O ×2 at 0.4424 0.3168 0.6210; neighbours 1 P at 1.54 Å, 1 Mn at 2.16 Å, 3 Na at 2.50–2.66 Å
O ×2 at 0.2420 0.4237 0.2977; neighbours 1 P at 1.54 Å, 1 Mn at 2.10 Å, 2 Na at 2.35–2.40 Å
O ×2 at 0.7422 0.4289 0.4090; neighbours 1 P at 1.53 Å, 1 Mn at 2.18 Å, 2 Na at 2.27–2.30 Å
O ×2 at 0.2304 0.4291 0.8032; neighbours 1 P at 1.55 Å, 1 Li at 2.02 Å, 1 Mn at 2.12 Å, 1 Na at 2.46 Å
O ×2 at 0.7734 0.4207 0.9064; neighbours 1 P at 1.54 Å, 1 Li at 2.11 Å, 1 Mn at 2.15 Å, 1 Na at 2.37 Å
Volume 299.5 Å³ per formula unit, formation energy -5755 kJ/mol

### Nb2Te4Cl10O
Space group P-1 (No. 2), 17 atoms in the conventional cell
Cell: a = 6.416 Å, b = 8.506 Å, c = 8.863 Å, α = 79.75 °, β = 84.60 °, γ = 73.48 °
Nb ×2 at 0.5103 0.6467 0.6331; neighbours 1 O at 1.88 Å, 5 Cl at 2.32–2.45 Å
Te ×2 at 0.1819 0.8996 0.1688; neighbours 2 Te at 2.68 Å
Te ×2 at 0.0774 0.1999 0.9922; neighbours 2 Te at 2.68 Å
Cl ×2 at 0.4726 0.1670 0.1904; neighbours 1 Nb at 2.45 Å
Cl ×2 at 0.3753 0.4814 0.8417; neighbours 1 Nb at 2.37 Å
Cl ×2 at 0.8426 0.1948 0.4188; neighbours 1 Nb at 2.32 Å
Cl ×2 at 0.1314 0.5173 0.2954; neighbours 1 Nb at 2.40 Å
Cl ×2 at 0.3373 0.1947 0.5617; neighbours 1 Nb at 2.32 Å
O ×1 at 0.5000 0.5000 0.5000; neighbours 2 Nb at 1.88 Å
Volume 455.8 Å³ per formula unit, formation energy -1859 kJ/mol


Crystal structures (±0.05 eV/atom)

### Na3CrH14C6O16
Space group P-1 (No. 2), 40 atoms in the conventional cell
Cell: a = 6.353 Å, b = 7.563 Å, c = 8.560 Å, α = 77.78 °, β = 83.11 °, γ = 79.18 °
Na ×1; neighbours 6 O at 2.34–2.59 Å
Na ×2; neighbours 7 O at 2.32–2.65 Å
Cr ×1; neighbours 6 O at 1.97–1.99 Å
H ×2; neighbours 1 O at 0.97 Å
H ×2; neighbours 1 O at 0.98 Å
H ×2; neighbours 1 O at 0.97 Å
H ×2; neighbours 1 O at 0.98 Å
H ×2; neighbours 1 C at 1.09 Å
H ×2; neighbours 1 C at 1.10 Å
H ×2; neighbours 1 C at 1.10 Å
C ×2; neighbours 1 H at 1.09 Å, 2 O at 1.24–1.27 Å
C ×2; neighbours 1 H at 1.10 Å, 2 O at 1.23–1.29 Å
C ×2; neighbours 1 H at 1.10 Å, 2 O at 1.23–1.28 Å
O ×2; neighbours 1 C at 1.27 Å, 1 Cr at 1.97 Å, 1 Na at 2.65 Å
O ×2; neighbours 1 C at 1.24 Å, 2 Na at 2.40–2.45 Å
O ×2; neighbours 1 C at 1.29 Å, 1 Cr at 1.97 Å, 1 Na at 2.50 Å
O ×2; neighbours 1 C at 1.23 Å, 1 Na at 2.47 Å
O ×2; neighbours 1 C at 1.28 Å, 1 Cr at 1.99 Å
O ×2; neighbours 1 C at 1.23 Å, 2 Na at 2.32–2.59 Å
O ×2; neighbours 2 H at 0.97 Å, 2 Na at 2.34–2.43 Å
O ×2; neighbours 2 H at 0.97 Å, 1 Na at 2.38 Å
Volume 393.4 Å³ per formula unit, formation energy -1.275 eV/atom

### Rb3Se2O8
Space group C2/c (No. 15), 52 atoms in the conventional cell
Cell: a = 15.047 Å, b = 6.067 Å, c = 10.365 Å, β = 102.83 °
Rb ×4; neighbours 10 O at 2.84–3.19 Å
Rb ×8; neighbours 10 O at 2.83–3.70 Å
Se ×8; neighbours 4 O at 1.62–1.71 Å
O ×8; neighbours 1 Se at 1.63 Å, 4 Rb at 2.88–3.15 Å
O ×8; neighbours 1 Se at 1.62 Å, 4 Rb at 2.83–3.27 Å
O ×8; neighbours 1 Se at 1.63 Å, 4 Rb at 2.84–3.70 Å
O ×8; neighbours 1 Se at 1.71 Å, 3 Rb at 2.89–3.19 Å
Volume 230.6 Å³ per formula unit, formation energy -1.367 eV/atom